Relaxed crystal structures (computed, machine-learned potential, ±5 kJ/mol per atom)

### RhPdCd2
Space group Fm-3m (No. 225), 16 atoms in the conventional cell
Cell: a = 6.370 Å
Cd ×8 at 0.2500 0.7500 0.2500; neighbours 4 Rh at 2.76 Å, 4 Pd at 2.76 Å, 6 Cd at 3.18 Å
Pd ×4 at 0.5000 0.5000 0.5000; neighbours 8 Cd at 2.76 Å, 6 Rh at 3.18 Å
Rh ×4 at 0.0000 0.0000 0.0000; neighbours 8 Cd at 2.76 Å, 6 Pd at 3.18 Å
Volume 64.6 Å³ per formula unit, formation energy -133 kJ/mol

### CdPd5Se
Space group P4/mmm (No. 123), 7 atoms in the conventional cell
Cell: a = 3.987 Å, c = 6.985 Å
Cd ×1 at 0.5000 0.5000 0.0000; neighbours 12 Pd at 2.81 Å
Pd ×4 at 0.0000 0.5000 0.2839; neighbours 2 Se at 2.50 Å, 2 Cd at 2.81 Å, 2 Pd at 2.81 Å
Pd ×1 at 0.0000 0.0000 0.0000; neighbours 8 Pd at 2.81 Å, 4 Cd at 2.82 Å
Se ×1 at 0.0000 0.0000 0.5000; neighbours 8 Pd at 2.50 Å
Volume 111.1 Å³ per formula unit, formation energy -232 kJ/mol